Crystal structures (calculated, from a machine-learned potential, ±5 kJ/mol per atom)

### MgCe
Space group P-3m1 (No. 164), 4 atoms in the conventional cell
Cell: a = 3.277 Å, c = 11.570 Å
Ce ×2 at 0.3333 0.6667 0.1370
Mg ×2 at 0.6667 0.3333 0.3876
Volume 53.8 Å³ per formula unit, formation energy -4 kJ/mol

### Mg2Ce
Space group Cmcm (No. 63), 12 atoms in the conventional cell
Cell: a = 9.750 Å, b = 6.114 Å, c = 5.463 Å
Ce ×4 at 0.0000 0.3301 0.7500
Mg ×8 at 0.3371 0.3514 0.7500
Volume 81.4 Å³ per formula unit, formation energy 2 kJ/mol

### MgCe
Space group R-3m (No. 166), 6 atoms in the conventional cell
Cell: a = 3.223 Å, c = 17.728 Å
Ce ×3 at 0.3333 0.6667 0.6667
Mg ×3 at 0.0000 0.0000 0.5000
Volume 53.1 Å³ per formula unit, formation energy -6 kJ/mol
Same arrangement of atoms: CaNp

### MgCe3
Space group Fm-3m (No. 225), 16 atoms in the conventional cell
Cell: a = 7.981 Å
Ce ×4 at 0.5000 0.0000 0.5000
Ce ×8 at 0.7500 0.7500 0.2500
Mg ×4 at 0.5000 0.5000 0.5000
Volume 127.1 Å³ per formula unit, formation energy 38 kJ/mol
Same arrangement of atoms: Tc3Te, Au3Pb, CaYb3, Cu3Sn